Relaxed crystal structures (computed, ±0.7 kcal/mol per atom)

### Na2MgGeP2SO12
Space group Cc (No. 9), 76 atoms in the conventional cell
Cell: a = 14.704 Å, b = 8.428 Å, c = 8.661 Å, β = 125.59 °
Na ×4 at 0.6813 0.0855 0.2343; neighbours 9 O at 2.21–3.05 Å
Na ×4 at 0.7986 0.7226 0.5233; neighbours 6 O at 2.30–2.82 Å
Mg ×4 at 0.8909 0.7385 0.9398; neighbours 6 O at 1.94–2.16 Å
Ge ×4 at 0.6030 0.7511 0.0530; neighbours 6 O at 1.84–1.96 Å
P ×4 at 0.5019 0.9634 0.2463; neighbours 4 O at 1.49–1.58 Å
P ×4 at 0.8474 0.8980 0.2288; neighbours 4 O at 1.49–1.58 Å
S ×4 at 0.6382 0.4205 0.2648; neighbours 4 O at 1.43–1.50 Å
O ×4 at 0.4023 0.0392 0.0746; neighbours 1 P at 1.49 Å, 1 Mg at 2.00 Å, 1 Na at 2.57 Å
O ×4 at 0.5298 0.3604 0.1224; neighbours 1 S at 1.43 Å, 1 Mg at 1.99 Å, 1 Na at 2.96 Å
O ×4 at 0.3255 0.3603 0.0423; neighbours 1 P at 1.49 Å, 1 Mg at 1.94 Å, 1 Na at 2.29 Å
O ×4 at 0.0873 0.4090 0.8928; neighbours 1 P at 1.58 Å, 1 Ge at 1.84 Å, 2 Na at 2.45–2.85 Å
O ×4 at 0.9594 0.1719 0.9034; neighbours 1 P at 1.56 Å, 1 Ge at 1.84 Å
O ×4 at 0.1629 0.1040 0.9574; neighbours 1 S at 1.50 Å, 1 Ge at 1.96 Å
O ×4 at 0.9709 0.6521 0.8390; neighbours 1 P at 1.49 Å, 1 Mg at 1.97 Å, 2 Na at 2.49–3.05 Å
O ×4 at 0.8394 0.9244 0.7473; neighbours 1 P at 1.52 Å, 1 Mg at 2.08 Å, 2 Na at 2.26–2.38 Å
O ×4 at 0.7221 0.6522 0.7484; neighbours 1 S at 1.46 Å, 1 Mg at 2.16 Å, 2 Na at 2.27–2.82 Å
O ×4 at 0.5749 0.8813 0.1927; neighbours 1 P at 1.56 Å, 1 Ge at 1.85 Å, 1 Na at 2.21 Å
O ×4 at 0.6430 0.5967 0.2515; neighbours 1 S at 1.49 Å, 1 Ge at 1.95 Å, 1 Na at 2.37 Å
O ×4 at 0.7539 0.8155 0.2378; neighbours 1 P at 1.58 Å, 1 Ge at 1.91 Å, 2 Na at 2.30–2.51 Å
Volume 218.2 Å³ per formula unit, formation energy -1012 kcal/mol

### PbO
Space group P4/nmm (No. 129), 4 atoms in the conventional cell, origin choice 2
Cell: a = 3.955 Å, c = 4.962 Å
Pb ×2 at 0.7500 0.7500 0.2380; neighbours 4 O at 2.30 Å
O ×2 at 0.7500 0.2500 0.0000; neighbours 4 Pb at 2.30 Å
Volume 38.8 Å³ per formula unit, formation energy -52 kcal/mol

Relaxed crystal structures (±5 kJ/mol per atom)

TlAlFe2F2
Space group Cm (No. 8), 12 atoms in the conventional cell
Cell: a = 9.989 Å, b = 3.027 Å, c = 6.693 Å, β = 97.32 °
Al ×2; neighbours 2 F at 1.73 Å
Tl ×2; neighbours 2 Tl at 3.03 Å
Fe ×2; neighbours 1 F at 2.12 Å, 2 Fe at 2.37 Å
Fe ×2; neighbours 1 F at 2.07 Å, 2 Fe at 2.37 Å
F ×2; neighbours 1 Al at 1.73 Å, 1 Fe at 2.12 Å
F ×2; neighbours 1 Al at 1.73 Å, 1 Fe at 2.07 Å
Volume 100.4 Å³ per formula unit, formation energy -620 kJ/mol

Li2Ca
Space group P6_3/mmc (No. 194), 12 atoms in the conventional cell
Cell: a = 6.194 Å, c = 10.098 Å
Li ×6; neighbours 6 Li at 3.07–3.12 Å, 6 Ca at 3.62 Å
Li ×2; neighbours 6 Li at 3.10 Å, 6 Ca at 3.63 Å
Ca ×4; neighbours 12 Li at 3.62 Å, 4 Ca at 3.79 Å
Volume 83.9 Å³ per formula unit, formation energy -7 kJ/mol

Fe2C9O9
Space group P6_3/m (No. 176), 40 atoms in the conventional cell
Cell: a = 6.247 Å, c = 15.912 Å
Fe ×4; neighbours 6 C at 1.83–1.99 Å, 1 Fe at 2.49 Å
C ×12; neighbours 1 O at 1.14 Å, 1 Fe at 1.83 Å
C ×6; neighbours 1 O at 1.17 Å, 2 Fe at 1.99 Å
O ×12; neighbours 1 C at 1.14 Å
O ×6; neighbours 1 C at 1.17 Å
Volume 268.9 Å³ per formula unit, formation energy -1448 kJ/mol

SrV12O30
Space group P2_1/m (No. 11), 86 atoms in the conventional cell
Cell: a = 9.021 Å, b = 11.060 Å, c = 11.538 Å, β = 109.79 °
Sr ×2; neighbours 9 O at 2.30–3.01 Å
V ×2; neighbours 5 O at 1.60–1.93 Å
V ×2; neighbours 6 O at 1.62–2.15 Å
V ×2; neighbours 6 O at 1.66–2.18 Å
V ×2; neighbours 6 O at 1.65–2.21 Å
V ×4; neighbours 6 O at 1.59–2.69 Å
V ×4; neighbours 6 O at 1.59–2.21 Å
V ×4; neighbours 6 O at 1.65–2.18 Å
V ×4; neighbours 6 O at 1.65–2.19 Å
O ×2; neighbours 1 V at 1.60 Å, 1 Sr at 2.61 Å
O ×2; neighbours 3 V at 1.92 Å
O ×2; neighbours 1 V at 1.62 Å, 1 Sr at 2.59 Å
O ×2; neighbours 2 V at 1.65–1.97 Å
O ×2; neighbours 4 V at 1.93–2.18 Å
O ×2; neighbours 3 V at 1.77–2.04 Å
O ×2; neighbours 2 V at 1.66–2.05 Å
O ×2; neighbours 4 V at 1.92–2.21 Å
O ×2; neighbours 3 V at 1.92–1.97 Å
O ×2; neighbours 1 Sr at 2.30 Å
O ×4; neighbours 1 V at 1.59 Å, 1 Sr at 2.61 Å
O ×4; neighbours 3 V at 1.91–1.94 Å
O ×4; neighbours 2 V at 1.59–2.69 Å
O ×4; neighbours 2 V at 1.65–1.94 Å
O ×4; neighbours 4 V at 1.92–2.21 Å
O ×4; neighbours 3 V at 1.78–2.03 Å
O ×4; neighbours 2 V at 1.65–2.03 Å
O ×4; neighbours 4 V at 1.93–2.19 Å
O ×4; neighbours 3 V at 1.84–1.99 Å
O ×4; neighbours 1 O at 1.23 Å, 2 Sr at 2.75–3.01 Å
Volume 541.6 Å³ per formula unit, formation energy -9403 kJ/mol